## Crystal structures (calculated, ±5 kJ/mol per atom)

### H3O2
Space group C2/c (No. 15), 40 atoms in the conventional cell
Cell: a = 8.860 Å, b = 9.419 Å, c = 4.444 Å, β = 116.54 °
H ×8 at 0.8064 0.9722 0.9975; neighbours 1 O at 0.98 Å
H ×8 at 0.3984 0.1409 0.4376; neighbours 1 O at 0.99 Å
H ×8 at 0.6213 0.6589 0.1201; neighbours 1 O at 0.97 Å
O ×8 at 0.5088 0.8188 0.0951; neighbours 1 H at 0.99 Å, 1 O at 1.45 Å
O ×8 at 0.2020 0.0809 0.1990; neighbours 2 H at 0.97 Å
Volume 41.5 Å³ per formula unit, formation energy −440 kJ/mol

### H2O
Space group P1 (No. 1), 42 atoms in the conventional cell
Cell: a = 6.757 Å, b = 8.513 Å, c = 8.851 Å, α = 115.19 °, β = 93.73 °, γ = 111.60 °
H ×1 at 0.5832 0.6639 0.9724; neighbours 1 O at 0.98 Å
H ×1 at 0.8479 0.5426 0.9985; neighbours 1 O at 0.98 Å
H ×1 at 0.3537 0.0829 0.1098; neighbours 1 O at 0.97 Å
H ×1 at 0.6045 0.9581 0.4228; neighbours 1 O at 0.98 Å
H ×1 at 0.8028 0.8466 0.2174; neighbours 1 O at 0.99 Å
H ×1 at 0.9893 0.5121 0.1214; neighbours 1 O at 0.97 Å
H ×1 at 0.4641 0.1642 0.4806; neighbours 1 O at 1.00 Å
H ×1 at 0.7430 0.2216 0.8840; neighbours 1 O at 0.98 Å
H ×1 at 0.4610 0.3985 0.0932; neighbours 1 H at 0.74 Å
H ×1 at 0.4207 0.4740 0.1186; neighbours 1 H at 0.74 Å
H ×1 at 0.8189 0.9680 0.8272; neighbours 1 O at 0.98 Å
H ×1 at 0.5322 0.0564 0.8757; neighbours 1 O at 0.98 Å
H ×1 at 0.5434 0.0136 0.5994; neighbours 1 O at 0.98 Å
H ×1 at 0.8008 0.7653 0.9331; neighbours 1 O at 0.98 Å
H ×1 at 0.3190 0.7699 0.9623; neighbours 1 O at 0.97 Å
H ×1 at 0.8731 0.8083 0.6973; neighbours 1 O at 0.98 Å
H ×1 at 0.1857 0.5726 0.9529; neighbours 1 O at 0.97 Å
H ×1 at 0.8348 0.8340 0.3880; neighbours 1 O at 0.98 Å
H ×1 at 0.0266 0.1366 0.4120; neighbours 1 O at 1.00 Å
H ×1 at 0.2211 0.2534 0.7315
H ×1 at 0.2742 0.7293 0.3868; neighbours 1 O at 0.98 Å
H ×1 at 0.0056 0.5191 0.6810; neighbours 1 H at 0.74 Å
H ×1 at 0.9330 0.6357 0.4324; neighbours 1 O at 0.98 Å
H ×1 at 0.8914 0.5083 0.6811; neighbours 1 H at 0.74 Å
H ×1 at 0.1664 0.1685 0.7449
H ×1 at 0.6835 0.5517 0.4238; neighbours 1 O at 0.97 Å
H ×1 at 0.1945 0.5125 0.3441; neighbours 1 O at 0.97 Å
H ×1 at 0.1764 0.9774 0.9354; neighbours 1 O at 0.98 Å
O ×1 at 0.7425 0.7021 0.0010; neighbours 2 H at 0.98 Å
O ×1 at 0.1159 0.2757 0.4452; neighbours 1 H at 1.00 Å, 1 O at 1.34 Å
O ×1 at 0.1840 0.2715 0.3059; neighbours 1 O at 1.34 Å
O ×1 at 0.4661 0.2948 0.3543; neighbours 1 O at 1.34 Å
O ×1 at 0.9198 0.4621 0.0005; neighbours 2 H at 0.97 Å
O ×1 at 0.3224 0.9984 0.9872; neighbours 2 H at 0.97 Å
O ×1 at 0.4910 0.2980 0.5073; neighbours 1 H at 1.00 Å, 1 O at 1.34 Å
O ×1 at 0.4860 0.9723 0.4770; neighbours 2 H at 0.98 Å
O ×1 at 0.6467 0.0822 0.8161; neighbours 2 H at 0.98 Å
O ×1 at 0.1452 0.6048 0.3406; neighbours 2 H at 0.97 Å
O ×1 at 0.8327 0.9214 0.3442; neighbours 2 H at 0.98 Å
O ×1 at 0.3302 0.6563 0.9542; neighbours 2 H at 0.97 Å
O ×1 at 0.8153 0.6723 0.4676; neighbours 2 H at 0.97 Å
O ×1 at 0.9015 0.8931 0.8208; neighbours 2 H at 0.98 Å
Volume 29.5 Å³ per formula unit, formation energy −237 kJ/mol

### H2O
Space group Cc (No. 9), 24 atoms in the conventional cell
Cell: a = 4.466 Å, b = 7.709 Å, c = 7.296 Å, β = 90.71 °
H ×4 at 0.0314 0.3302 0.6656; neighbours 1 O at 0.98 Å
H ×4 at 0.0302 0.4567 0.9514; neighbours 1 O at 0.98 Å
H ×4 at 0.8549 0.2809 0.9540; neighbours 1 O at 0.98 Å
H ×4 at 0.8552 0.2687 0.4905; neighbours 1 O at 0.98 Å
O ×4 at 0.0374 0.3289 0.5315; neighbours 2 H at 0.98 Å
O ×4 at 0.0351 0.3369 0.9067; neighbours 2 H at 0.98 Å
Volume 31.4 Å³ per formula unit, formation energy −323 kJ/mol

### H2O2
Space group P4_12_12 (No. 92), 16 atoms in the conventional cell
Cell: a = 3.977 Å, c = 7.747 Å
H ×8 at 0.7160 0.0485 0.3713; neighbours 1 O at 0.98 Å
O ×8 at 0.8334 0.9236 0.2799; neighbours 1 H at 0.98 Å, 1 O at 1.44 Å
Volume 30.6 Å³ per formula unit, formation energy −235 kJ/mol

### H3PO4
Space group P2_1/c (No. 14), 32 atoms in the conventional cell
Cell: a = 6.075 Å, b = 5.322 Å, c = 9.790 Å, β = 95.54 °
P ×4 at 0.7193 0.2883 0.6666; neighbours 4 O at 1.51–1.55 Å
H ×4 at 0.8015 0.1668 0.4664; neighbours 1 O at 0.98 Å
H ×4 at 0.3796 0.4312 0.6546; neighbours 1 O at 0.99 Å
H ×4 at 0.9551 0.5991 0.6680; neighbours 1 O at 0.99 Å
O ×4 at 0.8246 0.1162 0.5634; neighbours 1 H at 0.98 Å, 1 P at 1.55 Å
O ×4 at 0.4678 0.2889 0.6246; neighbours 1 H at 0.99 Å, 1 P at 1.54 Å
O ×4 at 0.7807 0.1792 0.8070; neighbours 1 P at 1.51 Å
O ×4 at 0.7945 0.5636 0.6512; neighbours 1 H at 0.99 Å, 1 P at 1.55 Å
Volume 78.8 Å³ per formula unit, formation energy −1314 kJ/mol

### H3PO4
Space group P2_1/c (No. 14), 32 atoms in the conventional cell
Cell: a = 5.711 Å, b = 4.778 Å, c = 11.522 Å, β = 95.04 °
P ×4 at 0.7084 0.3086 0.6380; neighbours 4 O at 1.49–1.56 Å
H ×4 at 0.7741 0.9353 0.5418; neighbours 1 O at 0.98 Å
H ×4 at 0.3651 0.4792 0.6701; neighbours 1 O at 1.00 Å
H ×4 at 0.9720 0.6335 0.6755; neighbours 1 O at 1.00 Å
O ×4 at 0.7770 0.1379 0.5313; neighbours 1 H at 0.98 Å, 1 P at 1.55 Å
O ×4 at 0.4396 0.3488 0.6166; neighbours 1 H at 1.00 Å, 1 P at 1.54 Å
O ×4 at 0.7842 0.1748 0.7521; neighbours 1 P at 1.49 Å
O ×4 at 0.8208 0.6025 0.6260; neighbours 1 H at 1.00 Å, 1 P at 1.56 Å
Volume 78.3 Å³ per formula unit, formation energy −1318 kJ/mol

### PrH6P3O12
Space group P-6 (No. 174), 22 atoms in the conventional cell
Cell: a = 6.608 Å, c = 6.106 Å
Pr ×1 at 0.6667 0.3333 0.0000; neighbours 9 O at 2.48–2.55 Å
P ×3 at 0.3878 0.4391 0.5000; neighbours 4 O at 1.48–1.60 Å
H ×6 at 0.1728 0.8783 0.1246; neighbours 1 O at 0.97 Å
O ×3 at 0.1418 0.4297 0.5000; neighbours 2 P at 1.59 Å
O ×3 at 0.2672 0.9636 0.0000; neighbours 2 H at 0.97 Å, 1 Pr at 2.55 Å
O ×6 at 0.6634 0.0687 0.2902; neighbours 1 P at 1.48 Å, 1 Pr at 2.48 Å
Volume 230.9 Å³ per formula unit, formation energy −4524 kJ/mol

### PrH7P2O7
Space group P2_12_12_1 (No. 19), 68 atoms in the conventional cell
Cell: a = 6.600 Å, b = 7.123 Å, c = 16.242 Å
Pr ×4 at 0.1495 0.8462 0.7716; neighbours 8 O at 2.34–2.63 Å
P ×4 at 0.1464 0.6079 0.5723; neighbours 2 H at 1.40 Å, 2 O at 1.51 Å
P ×4 at 0.6927 0.8461 0.7031; neighbours 1 H at 1.40 Å, 3 O at 1.50–1.54 Å
H ×4 at 0.3112 0.5656 0.5211; neighbours 1 P at 1.40 Å
H ×4 at 0.9926 0.6585 0.5171; neighbours 1 P at 1.40 Å
H ×4 at 0.6445 0.8104 0.6207; neighbours 1 P at 1.40 Å
H ×4 at 0.2616 0.8469 0.9616; neighbours 1 O at 0.98 Å
H ×4 at 0.4467 0.7638 0.9135; neighbours 1 O at 0.97 Å
H ×4 at 0.2151 0.9875 0.0887; neighbours 1 O at 0.97 Å
H ×4 at 0.2690 0.7746 0.0932; neighbours 1 O at 0.98 Å
O ×4 at 0.1975 0.7772 0.6242; neighbours 1 P at 1.51 Å, 1 Pr at 2.46 Å
O ×4 at 0.0848 0.4303 0.6162; neighbours 1 P at 1.51 Å, 1 Pr at 2.46 Å
O ×4 at 0.8358 0.0154 0.7044; neighbours 1 P at 1.53 Å, 2 Pr at 2.39–2.63 Å
O ×4 at 0.8221 0.6801 0.7328; neighbours 1 P at 1.54 Å, 2 Pr at 2.39–2.54 Å
O ×4 at 0.4994 0.8728 0.7498; neighbours 1 P at 1.50 Å, 1 Pr at 2.34 Å
O ×4 at 0.3249 0.8399 0.9075; neighbours 2 H at 0.97 Å, 1 Pr at 2.49 Å
O ×4 at 0.1789 0.8650 0.0667; neighbours 2 H at 0.97 Å
Volume 190.9 Å³ per formula unit, formation energy −2886 kJ/mol